Relaxed crystal structure (calculated, ±0.03 eV per atom)

Ag2ZnO4
Space group Fd-3m (No. 227), 56 atoms in the conventional cell, origin choice 2
Cell: a = 8.816 Å
Zn ×8 at 0.6250 0.1250 0.6250
Ag ×16 at 0.2500 0.2500 0.5000
O ×32 at 0.7451 0.0049 0.0049
Volume 85.7 Å³ per formula unit, formation energy -1.56 eV per formula unit